Crystal structure (computed, ±0.03 eV/atom)

Al2Mo3O12
Space group P2_1/c (No. 14), 136 atoms in the conventional cell
Cell: a = 15.398 Å, b = 9.012 Å, c = 15.360 Å, β = 109.18 °
Al ×4; neighbours 6 O at 1.86–1.90 Å
Al ×4; neighbours 6 O at 1.87–1.91 Å
Al ×4; neighbours 6 O at 1.87–1.91 Å
Al ×4; neighbours 6 O at 1.86–1.91 Å
Mo ×4; neighbours 4 O at 1.75 Å
Mo ×4; neighbours 4 O at 1.75 Å
Mo ×4; neighbours 4 O at 1.75 Å
Mo ×4; neighbours 4 O at 1.75–1.77 Å
Mo ×4; neighbours 4 O at 1.75 Å
Mo ×4; neighbours 4 O at 1.75 Å
O ×4; neighbours 1 Mo at 1.76 Å, 1 Al at 1.89 Å
O ×4; neighbours 1 Mo at 1.76 Å, 1 Al at 1.89 Å
O ×4; neighbours 1 Mo at 1.77 Å, 1 Al at 1.90 Å
O ×4; neighbours 1 Mo at 1.76 Å, 1 Al at 1.91 Å
O ×4; neighbours 1 Mo at 1.76 Å, 1 Al at 1.88 Å
O ×4; neighbours 1 Mo at 1.75 Å, 1 Al at 1.87 Å
O ×4; neighbours 1 Mo at 1.76 Å, 1 Al at 1.88 Å
O ×4; neighbours 1 Mo at 1.76 Å, 1 Al at 1.89 Å
O ×4; neighbours 1 Mo at 1.76 Å, 1 Al at 1.91 Å
O ×4; neighbours 1 Mo at 1.75 Å, 1 Al at 1.86 Å
O ×4; neighbours 1 Mo at 1.76 Å, 1 Al at 1.88 Å
O ×4; neighbours 1 Mo at 1.76 Å, 1 Al at 1.88 Å
O ×4; neighbours 1 Mo at 1.75 Å, 1 Al at 1.87 Å
O ×4; neighbours 1 Mo at 1.76 Å, 1 Al at 1.86 Å
O ×4; neighbours 1 Mo at 1.76 Å, 1 Al at 1.88 Å
O ×4; neighbours 1 Mo at 1.75 Å, 1 Al at 1.86 Å
O ×4; neighbours 1 Mo at 1.76 Å, 1 Al at 1.89 Å
O ×4; neighbours 1 Mo at 1.76 Å, 1 Al at 1.88 Å
O ×4; neighbours 1 Mo at 1.76 Å, 1 Al at 1.87 Å
O ×4; neighbours 1 Mo at 1.76 Å, 1 Al at 1.88 Å
O ×4; neighbours 1 Mo at 1.76 Å, 1 Al at 1.91 Å
O ×4; neighbours 1 Mo at 1.75 Å, 1 Al at 1.89 Å
O ×4; neighbours 1 Mo at 1.75 Å, 1 Al at 1.90 Å
O ×4; neighbours 1 Mo at 1.75 Å, 1 Al at 1.89 Å
Volume 251.6 Å³ per formula unit, formation energy -2.389 eV/atom

Crystal structure (±1.2 kcal/mol per atom)

Yb3Zr
Space group P6_3/mmc (No. 194), 8 atoms in the conventional cell
Cell: a = 6.997 Å, c = 5.531 Å
Yb ×6 at 0.3449 0.1725 0.7500
Zr ×2 at 0.6667 0.3333 0.2500
Volume 117.2 Å³ per formula unit, formation energy 26 kcal/mol